## Crystal structure (calculated, machine-learned potential, ±0.7 kcal/mol per atom)

### Er2V2O7
Space group Fd-3m (No. 227), 88 atoms in the conventional cell
Cell: a = 9.933 Å
Er ×16; neighbours 8 O at 2.15–2.43 Å
V ×16; neighbours 6 O at 1.93 Å
O ×8; neighbours 4 Er at 2.15 Å
O ×48; neighbours 2 V at 1.93 Å, 2 Er at 2.43 Å
Volume 122.5 Å³ per formula unit, formation energy -814 kcal/mol